# Mixtures of solids and their lowest-energy products at 0 K (calculated)

2 P2S3 + 3 Ti ⟶ 4 P + 3 TiS2   -10.63 ± 0.4 eV
Pr2Te3 + 2 La ⟶ Pr + 2 LaTe + PrTe   -1.90 ± 0.3 eV
3 Hg2Cl2 + 2 AuCl3 ⟶ 2 Au + 6 HgCl2   -3.62 ± 0.4 eV
PuS2 + 2 Ca ⟶ Pu + 2 CaS   -4.44 ± 0.4 eV
CaTe + PtTe2: no products of lower energy found
GdBr3 + W: no products of lower energy found
Ho2Te3 + HfTe2: no products of lower energy found
Rh2Se3 + MnSe: no products of lower energy found
CF4 + YF3: no products of lower energy found
3 Ag2Te + 2 Nd ⟶ 6 Ag + Nd2Te3   -7.59 ± 0.4 eV

* * *

La2Se3 + Er2Se3: no products of lower energy found

TiBr4 + SmBr3: no products of lower energy found

MoCl6 + 6 Tl -> Mo + 6 TlCl
Formation energies (kcal/mol): MoCl6 -124.85; Tl 0.00; Mo 0.00; TlCl -48.40.
ΔE = 1×(0.00) + 6×(-48.40) − 1×(-124.85) − 6×(0.00) ≈ -166 ± 6 kcal/mol

* * *

SnCl4 + 2 Ba → Sn + 2 BaCl2
Formation energies (kJ/mol): SnCl4 -547; Ba 0; Sn 0; BaCl2 -865.
ΔE = 1×(0) + 2×(-865) − 1×(-547) − 2×(0) = -1183 ± 13 kJ/mol

HfS2 + In2S3: no products of lower energy found

3 GeF4 + 4 Eu → 3 Ge + 4 EuF3
Formation energies (kJ/mol): GeF4 -1236.2; Eu 0.0; Ge 0.0; EuF3 -1608.7.
ΔE = 3×(0.0) + 4×(-1608.7) − 3×(-1236.2) − 4×(0.0) ≈ -2726 ± 40 kJ/mol

CdBr2 + RuBr3: no products of lower energy found

AgI + TaI5: no products of lower energy found

HoN + CrN: no products of lower energy found

HfO2 + Rb: no products of lower energy found

Ag2S + IrS2: no products of lower energy found

* * *

3 Nb2O5 + 9 MnO → 2 Mn4Nb2O9 + MnNb2O6
Formation energies (kcal/mol): Nb2O5 -458.6; MnO -94.2; Mn4Nb2O9 -864.8; MnNb2O6 -572.0.
ΔE = 2×(-864.8) + 1×(-572.0) − 3×(-458.6) − 9×(-94.2) ≈ -78 ± 15 kcal/mol

3 IrSe2 + 7 Al → 3 IrAl + 2 Al2Se3
Formation energies (kcal/mol): IrSe2 -26.8; Al 0.0; IrAl -43.8; Al2Se3 -121.5.
ΔE = 3×(-43.8) + 2×(-121.5) − 3×(-26.8) − 7×(0.0) ≈ -294 ± 14 kcal/mol

9 NiS + 6 In → In2S3 + Ni3S2 + 2 Ni3In2S2
Formation energies (kcal/mol): NiS -21.95; In 0.00; In2S3 -85.50; Ni3S2 -53.26; Ni3In2S2 -85.12.
ΔE = 1×(-85.50) + 1×(-53.26) + 2×(-85.12) − 9×(-21.95) − 6×(0.00) ≈ -111 ± 19 kcal/mol

Y2O3 + Tb2O3: no products of lower energy found

CsCl + W: no products of lower energy found

3 CuBr2 + 2 La → 3 Cu + 2 LaBr3
Formation energies (kcal/mol): CuBr2 -30; La 0; Cu 0; LaBr3 -212.
ΔE = 3×(0) + 2×(-212) − 3×(-30) − 2×(0) = -334 ± 5 kcal/mol

PbBr2 + TmBr3: no products of lower energy found

Ga2S3 + FeS → Ga2FeS4
Formation energies (kcal/mol): Ga2S3 -100; FeS -21; Ga2FeS4 -125.
ΔE = 1×(-125) − 1×(-100) − 1×(-21) = -4 ± 4 kcal/mol